Crystal structures (calculated, machine-learned potential, ±0.05 eV/atom)

### Gd4Mo4O11
Space group Pbam (No. 55), 76 atoms in the conventional cell
Cell: a = 10.743 Å, b = 15.909 Å, c = 5.679 Å
Gd ×4 at 0.8141 0.7234 0.5000; neighbours 7 O at 2.27–2.45 Å
Gd ×4 at 0.5814 0.9013 0.5000; neighbours 7 O at 2.28–2.39 Å
Gd ×4 at 0.6004 0.7609 0.0000; neighbours 7 O at 2.28–2.58 Å
Gd ×4 at 0.3795 0.9220 0.0000; neighbours 7 O at 2.25–2.65 Å
Mo ×8 at 0.8687 0.9162 0.2721; neighbours 5 O at 2.06–2.08 Å, 5 Mo at 2.59–2.80 Å
Mo ×4 at 0.0906 0.9331 0.5000; neighbours 4 O at 2.05–2.11 Å, 7 Mo at 2.73–2.88 Å
Mo ×4 at 0.0826 0.9406 0.0000; neighbours 4 O at 2.03–2.14 Å, 7 Mo at 2.59–2.84 Å
O ×8 at 0.7283 0.8269 0.2623; neighbours 1 Mo at 2.07 Å, 3 Gd at 2.28–2.39 Å
O ×8 at 0.6863 0.6359 0.2402; neighbours 2 Mo at 2.11–2.14 Å, 3 Gd at 2.45–2.65 Å
O ×8 at 0.9610 0.6741 0.2470; neighbours 4 Gd at 2.25–2.30 Å
O ×4 at 0.9616 0.8376 0.5000; neighbours 3 Mo at 2.06 Å, 1 Gd at 2.41 Å
O ×4 at 0.7599 0.9869 0.5000; neighbours 3 Mo at 2.05–2.08 Å, 1 Gd at 2.35 Å
O ×4 at 0.9514 0.8488 0.0000; neighbours 3 Mo at 2.03–2.08 Å, 1 Gd at 2.37 Å
O ×4 at 0.7733 0.9751 0.0000; neighbours 3 Mo at 2.05–2.08 Å, 1 Gd at 2.32 Å
O ×4 at 0.0000 0.5000 0.2454; neighbours 4 Gd at 2.27–2.31 Å
Volume 242.7 Å³ per formula unit, formation energy -2.909 eV/atom

---

### BaCaLaSbO6
Space group F-43m (No. 216), 40 atoms in the conventional cell
Cell: a = 8.548 Å
Ba ×4 at 0.2500 0.7500 0.2500; neighbours 12 O at 3.03 Å
Ca ×4 at 0.7500 0.2500 0.7500; neighbours 12 O at 3.03 Å
La ×4 at 0.5000 0.0000 0.5000; neighbours 6 O at 2.31 Å
Sb ×4 at 0.0000 0.5000 0.0000; neighbours 6 O at 1.96 Å
O ×24 at 0.7702 0.5000 0.0000; neighbours 1 Sb at 1.96 Å, 1 La at 2.31 Å, 2 Ca at 3.03 Å, 2 Ba at 3.03 Å
Volume 156.2 Å³ per formula unit, formation energy -2.790 eV/atom
Same arrangement of atoms: SrEuCrSnO6, SrPrMnNbO6, KCaBiTiO6, NaEuHfTiO6

---

### LiCoCSO7
Space group P2_1 (No. 4), 22 atoms in the conventional cell
Cell: a = 4.906 Å, b = 6.063 Å, c = 8.401 Å, β = 93.23 °
Li ×2 at 0.7147 0.4821 0.8022; neighbours 5 O at 1.88–2.36 Å
Co ×2 at 0.2818 0.2556 0.6627; neighbours 6 O at 1.86–1.96 Å
C ×2 at 0.2053 0.2473 0.9301; neighbours 3 O at 1.22–1.32 Å
S ×2 at 0.2240 0.7576 0.5794; neighbours 4 O at 1.46–1.48 Å
O ×2 at 0.8372 0.7197 0.9302; neighbours 1 C at 1.22 Å, 1 Li at 1.88 Å
O ×2 at 0.4459 0.2569 0.8683; neighbours 1 C at 1.32 Å, 1 Co at 1.86 Å, 1 Li at 2.00 Å
O ×2 at 0.0172 0.2640 0.8123; neighbours 1 C at 1.32 Å, 1 Co at 1.86 Å, 1 Li at 1.99 Å
O ×2 at 0.2940 0.9455 0.6823; neighbours 1 S at 1.46 Å, 1 Co at 1.89 Å
O ×2 at 0.3185 0.5669 0.6774; neighbours 1 S at 1.48 Å, 1 Co at 1.90 Å, 1 Li at 2.22 Å
O ×2 at 0.6412 0.2645 0.5713; neighbours 1 S at 1.46 Å, 1 Co at 1.96 Å, 1 Li at 2.36 Å
O ×2 at 0.9265 0.7418 0.5432; neighbours 1 S at 1.48 Å, 1 Co at 1.96 Å
Volume 124.8 Å³ per formula unit, formation energy -1.564 eV/atom

---

### NaMo2P3O12
Space group C2/c (No. 15), 72 atoms in the conventional cell
Cell: a = 14.849 Å, b = 8.710 Å, c = 8.849 Å, β = 124.30 °
Na ×4 at 0.2500 0.7500 0.0000; neighbours 6 O at 2.41–2.49 Å
Mo ×8 at 0.8929 0.2505 0.4318; neighbours 6 O at 1.96–2.05 Å
P ×8 at 0.3539 0.8979 0.7448; neighbours 4 O at 1.52 Å
P ×4 at 0.5000 0.4616 0.7500; neighbours 4 O at 1.51–1.54 Å
O ×8 at 0.2382 0.6797 0.2538; neighbours 1 P at 1.53 Å, 1 Mo at 2.01 Å, 1 Na at 2.43 Å
O ×8 at 0.3465 0.9286 0.2506; neighbours 1 P at 1.52 Å, 1 Mo at 2.05 Å, 1 Na at 2.41 Å
O ×8 at 0.9231 0.1446 0.2664; neighbours 1 P at 1.54 Å, 1 Mo at 1.98 Å, 1 Na at 2.49 Å
O ×8 at 0.4283 0.5572 0.5798; neighbours 1 P at 1.51 Å, 1 Mo at 2.01 Å
O ×8 at 0.3441 0.8609 0.5671; neighbours 1 P at 1.53 Å, 1 Mo at 1.96 Å
O ×8 at 0.0398 0.3383 0.5868; neighbours 1 P at 1.53 Å, 1 Mo at 1.96 Å
Volume 236.4 Å³ per formula unit, formation energy -2.308 eV/atom

---

### Li2VBPO7
Space group P-1 (No. 2), 24 atoms in the conventional cell
Cell: a = 5.017 Å, b = 6.079 Å, c = 8.485 Å, α = 94.99 °, β = 93.51 °, γ = 93.27 °
Li ×2 at 0.2639 0.4426 0.7578; neighbours 4 O at 1.84–2.21 Å
Li ×2 at 0.2989 0.9494 0.8091; neighbours 4 O at 1.86–2.02 Å
V ×2 at 0.8032 0.7624 0.6762; neighbours 6 O at 1.83–2.07 Å
B ×2 at 0.7345 0.7437 0.9459; neighbours 3 O at 1.30–1.43 Å
P ×2 at 0.7149 0.2464 0.5655; neighbours 4 O at 1.53–1.55 Å
O ×2 at 0.3047 0.2373 0.9036; neighbours 1 B at 1.30 Å, 2 Li at 1.84–1.86 Å
O ×2 at 0.9792 0.7813 0.8722; neighbours 1 B at 1.43 Å, 1 V at 1.83 Å, 1 Li at 1.98 Å
O ×2 at 0.5387 0.6991 0.8160; neighbours 1 B at 1.43 Å, 1 V at 1.88 Å, 2 Li at 2.00–2.03 Å
O ×2 at 0.1597 0.8220 0.5895; neighbours 1 P at 1.53 Å, 1 V at 2.00 Å, 1 Li at 2.02 Å
O ×2 at 0.4202 0.2916 0.5386; neighbours 1 P at 1.53 Å, 1 V at 2.07 Å, 1 Li at 2.21 Å
O ×2 at 0.7327 0.0558 0.6748; neighbours 1 P at 1.55 Å, 1 V at 1.84 Å
O ×2 at 0.8773 0.4480 0.6500; neighbours 1 P at 1.53 Å, 1 V at 1.96 Å, 1 Li at 2.10 Å
Volume 128.4 Å³ per formula unit, formation energy -2.520 eV/atom

---

### BaCu2Zn2As3
Space group Cmcm (No. 63), 32 atoms in the conventional cell
Cell: a = 4.159 Å, b = 12.536 Å, c = 12.094 Å
Ba ×4 at 0.5000 0.3220 0.2500; neighbours 7 As at 3.29–3.51 Å, 6 Zn at 3.67–3.71 Å, 6 Cu at 3.68–3.73 Å, 2 Ba at 4.16 Å
Zn ×8 at 0.0000 0.1689 0.0563; neighbours 4 As at 2.49–2.60 Å, 2 Cu at 2.79 Å, 3 Ba at 3.67–3.71 Å
Cu ×8 at 0.5000 0.0469 0.1445; neighbours 4 As at 2.44–2.52 Å, 1 Cu at 2.55 Å, 2 Zn at 2.79 Å, 3 Ba at 3.68–3.73 Å
As ×8 at 0.0000 0.3764 0.0470; neighbours 2 Cu at 2.44–2.51 Å, 3 Zn at 2.49–2.60 Å, 2 Ba at 3.29 Å
As ×4 at 0.0000 0.0968 0.2500; neighbours 2 Zn at 2.51 Å, 4 Cu at 2.52 Å, 3 Ba at 3.44–3.51 Å
Volume 157.7 Å³ per formula unit, formation energy -0.525 eV/atom